# Polymorphs of Na2MgMn4O8 (computed, from a machine-learned potential, ±2 kcal/mol)

A) P1, 163.8 Å³ per formula unit, energy above the lowest 18.5 kcal/mol; a = 2.974 Å, b = 5.269 Å, c = 10.827 Å, α = 103.1 °, β = 96.4 °, γ = 92.3 °
   Na: 5 to 6 O at 2.14–2.56 Å
   Mg: 4 O at 1.90–2.02 Å
   Mn: 5 to 6 O at 1.89–2.55 Å
   O: 1 to 4 Mn at 1.89–2.55 Å, 0 to 2 Mg at 1.90–2.02 Å, 0 to 2 Na at 2.14–2.56 Å

B) I-4m2, 204.6 Å³ per formula unit, energy above the lowest 87.5 kcal/mol; a = 5.710 Å, c = 12.554 Å
   Na: 4 O at 2.28–2.59 Å
   Mg: 4 O at 1.98 Å
   Mn: 5 O at 1.92–2.10 Å
   O: 2 to 3 Mn at 1.92–2.10 Å, 1 Na at 2.28–2.59 Å, 0 to 1 Mg at 1.98 Å

C) P1, 166.7 Å³ per formula unit, energy above the lowest 49.5 kcal/mol; a = 3.126 Å, b = 5.300 Å, c = 10.367 Å, α = 90.4 °, β = 90.9 °, γ = 103.8 °
   Na: 5 to 8 O at 2.21–2.80 Å
   Mg: 4 O at 1.89–1.95 Å
   Mn: 5 to 6 O at 1.85–2.41 Å
   O: 1 to 3 Mn at 1.85–2.41 Å, 0 to 2 Na at 2.21–2.80 Å, 0 to 2 Mg at 1.89–1.95 Å

D) P1, 160.5 Å³ per formula unit, energy above the lowest 0.0 kcal/mol; a = 2.940 Å, b = 6.296 Å, c = 8.699 Å, α = 86.2 °, β = 89.9 °, γ = 88.2 °
   Na: 6 O at 2.23–2.53 Å
   Mg: 6 O at 2.04–2.17 Å
   Mn: 6 O at 1.89–2.34 Å
   O: 2 to 4 Mn at 1.89–2.34 Å, 0 to 2 Mg at 2.04–2.17 Å, 0 to 3 Na at 2.23–2.53 Å

---

# Polymorphs of Na2MgNb2O6 (±1.7 kcal/mol)

a) P-1, 133.7 Å³ per formula unit, energy above the lowest 9.4 kcal/mol; a = 5.171 Å, b = 5.211 Å, c = 6.288 Å, α = 69.3 °, β = 66.8 °, γ = 61.3 °
   Na: 6 O at 2.38–2.51 Å
   Mg: 6 O at 2.04–2.11 Å
   Nb: 6 O at 1.95–2.23 Å, 1 Nb at 2.67 Å
   O: 2 Nb at 1.95–2.23 Å, 1 Mg at 2.04–2.11 Å, 2 Na at 2.38–2.51 Å

b) P1, 124.0 Å³ per formula unit, energy above the lowest 26.9 kcal/mol; a = 5.186 Å, b = 5.221 Å, c = 5.866 Å, α = 68.1 °, β = 65.1 °, γ = 61.9 °
   Na: 6 O at 2.19–2.43 Å
   Mg: 6 O at 2.09–2.29 Å
   Nb: 6 O at 1.92–2.32 Å, 1 Nb at 2.67 Å
   O: 2 Nb at 1.92–2.32 Å, 1 Mg at 2.09–2.29 Å, 2 Na at 2.19–2.43 Å

c) P-1, 128.6 Å³ per formula unit, energy above the lowest 0.0 kcal/mol; a = 5.222 Å, b = 5.285 Å, c = 5.904 Å, α = 112.1 °, β = 92.1 °, γ = 118.0 °
   Na: 6 O at 2.24–2.75 Å
   Mg: 6 O at 2.05–2.12 Å
   Nb: 6 O at 1.91–2.31 Å, 1 Nb at 2.67 Å
   O: 2 Nb at 1.91–2.31 Å, 1 Mg at 2.05–2.12 Å, 2 Na at 2.24–2.75 Å

d) Amm2, 134.5 Å³ per formula unit, energy above the lowest 68.5 kcal/mol; a = 4.068 Å, b = 8.159 Å, c = 8.102 Å
   Na: 4 to 8 O at 2.39–2.87 Å
   Mg: 4 O at 1.98–2.04 Å
   Nb: 6 O at 1.99–2.10 Å
   O: 2 Nb at 1.99–2.10 Å, 0 to 4 Na at 2.39–2.87 Å, 0 to 2 Mg at 1.98–2.04 Å